Relaxed crystal structures (calculated, machine-learned potential, ±1.2 kcal/mol per atom)

### KZrSnF7
Space group Pmna (No. 53), 40 atoms in the conventional cell
Cell: a = 8.321 Å, b = 5.895 Å, c = 12.385 Å
K ×4 at 0.7500 0.2871 0.2500; neighbours 10 F at 2.76–3.07 Å
Zr ×4 at 0.0000 0.2496 0.9146; neighbours 8 F at 2.00–2.23 Å
Sn ×4 at 0.0000 0.2603 0.5929; neighbours 5 F at 2.11–2.31 Å
F ×4 at 0.0000 0.0029 0.1936; neighbours 1 Zr at 2.00 Å, 2 K at 2.76 Å
F ×8 at 0.2660 0.3453 0.6093; neighbours 1 Zr at 2.05 Å, 1 Sn at 2.28 Å, 1 K at 2.78 Å
F ×4 at 0.0000 0.6266 0.9279; neighbours 2 Zr at 2.08–2.23 Å, 2 K at 3.07 Å
F ×4 at 0.0000 0.6173 0.5840; neighbours 2 Sn at 2.11–2.31 Å, 2 K at 2.98 Å
F ×4 at 0.5000 0.4032 0.7410; neighbours 1 Zr at 2.13 Å, 1 Sn at 2.22 Å, 2 K at 2.77 Å
F ×4 at 0.3563 0.0000 0.5000; neighbours 2 Zr at 2.17 Å
Volume 151.9 Å³ per formula unit, formation energy -776 kcal/mol

---

### MgDyHg2
Space group Fm-3m (No. 225), 16 atoms in the conventional cell
Cell: a = 7.058 Å
Dy ×4 at 0.0000 0.5000 0.0000; neighbours 8 Hg at 3.06 Å, 6 Mg at 3.53 Å
Mg ×4 at 0.5000 0.5000 0.0000; neighbours 8 Hg at 3.06 Å, 6 Dy at 3.53 Å
Hg ×8 at 0.7500 0.7500 0.2500; neighbours 4 Mg at 3.06 Å, 4 Dy at 3.06 Å
Volume 87.9 Å³ per formula unit, formation energy -54 kcal/mol

---

### Sr20P12Br3ClO48
Space group P-1 (No. 2), 84 atoms in the conventional cell
Cell: a = 9.900 Å, b = 12.221 Å, c = 12.222 Å, α = 71.80 °, β = 66.11 °, γ = 66.11 °
Sr ×2 at 0.6656 0.0841 0.5836; neighbours 9 O at 2.57–2.83 Å
Sr ×2 at 0.6679 0.5834 0.0822; neighbours 9 O at 2.56–2.85 Å
Sr ×2 at 0.3327 0.6675 0.6654; neighbours 9 O at 2.55–2.89 Å
Sr ×2 at 0.3342 0.1679 0.1658; neighbours 9 O at 2.55–2.90 Å
Sr ×2 at 0.7483 0.0062 0.2532; neighbours 6 O at 2.41–2.91 Å, 1 Cl at 3.09 Å, 1 Br at 3.10 Å
Sr ×2 at 0.7445 0.5072 0.7562; neighbours 6 O at 2.41–2.88 Å, 2 Br at 3.13–3.15 Å
Sr ×2 at 0.2635 0.3712 0.6208; neighbours 6 O at 2.40–2.88 Å, 2 Br at 3.13 Å
Sr ×2 at 0.2593 0.8728 0.1195; neighbours 6 O at 2.42–2.91 Å, 1 Cl at 3.09 Å, 1 Br at 3.11 Å
Sr ×2 at 0.9926 0.2475 0.4967; neighbours 6 O at 2.40–2.90 Å, 2 Br at 3.13 Å
Sr ×2 at 0.9917 0.7508 0.9977; neighbours 6 O at 2.41–2.89 Å, 1 Cl at 3.09 Å, 1 Br at 3.11 Å
P ×2 at 0.0364 0.0603 0.3112; neighbours 4 O at 1.54 Å
P ×2 at 0.0366 0.5610 0.8113; neighbours 4 O at 1.54 Å
P ×2 at 0.3725 0.1701 0.4209; neighbours 4 O at 1.54 Å
P ×2 at 0.3713 0.6707 0.9214; neighbours 4 O at 1.54 Å
P ×2 at 0.5917 0.8928 0.1429; neighbours 4 O at 1.54 Å
P ×2 at 0.5914 0.3931 0.6442; neighbours 4 O at 1.54 Å
Br ×1 at 0.0000 0.5000 0.5000; neighbours 6 Sr at 3.13 Å
Br ×2 at 0.0006 0.2492 0.7506; neighbours 6 Sr at 3.10–3.15 Å
Cl ×1 at 0.0000 0.0000 0.0000; neighbours 6 Sr at 3.09 Å
O ×2 at 0.0913 0.9212 0.3475; neighbours 1 P at 1.54 Å, 3 Sr at 2.49–2.83 Å
O ×2 at 0.0913 0.4217 0.8466; neighbours 1 P at 1.54 Å, 3 Sr at 2.52–2.82 Å
O ×2 at 0.2684 0.1074 0.5326; neighbours 1 P at 1.54 Å, 3 Sr at 2.52–2.83 Å
O ×2 at 0.2685 0.6072 0.0332; neighbours 1 P at 1.54 Å, 3 Sr at 2.49–2.82 Å
O ×2 at 0.6389 0.8328 0.2585; neighbours 1 P at 1.54 Å, 3 Sr at 2.50–2.81 Å
O ×2 at 0.6417 0.3330 0.7583; neighbours 1 P at 1.54 Å, 3 Sr at 2.52–2.85 Å
O ×2 at 0.9114 0.9072 0.8283; neighbours 1 P at 1.54 Å, 3 Sr at 2.49–2.90 Å
O ×2 at 0.9077 0.4048 0.3282; neighbours 1 P at 1.54 Å, 3 Sr at 2.50–2.82 Å
O ×2 at 0.7327 0.7180 0.6410; neighbours 1 P at 1.54 Å, 3 Sr at 2.50–2.83 Å
O ×2 at 0.7355 0.2160 0.1376; neighbours 1 P at 1.54 Å, 3 Sr at 2.49–2.89 Å
O ×2 at 0.3548 0.9942 0.9160; neighbours 1 P at 1.54 Å, 3 Sr at 2.49–2.86 Å
O ×2 at 0.3582 0.4928 0.4158; neighbours 1 P at 1.54 Å, 3 Sr at 2.50–2.84 Å
O ×2 at 0.1240 0.1086 0.3554; neighbours 1 P at 1.54 Å, 3 Sr at 2.40–2.57 Å
O ×2 at 0.1214 0.6092 0.8584; neighbours 1 P at 1.54 Å, 3 Sr at 2.41–2.57 Å
O ×2 at 0.4675 0.0808 0.3301; neighbours 1 P at 1.54 Å, 3 Sr at 2.41–2.57 Å
O ×2 at 0.4641 0.5826 0.8296; neighbours 1 P at 1.54 Å, 3 Sr at 2.41–2.57 Å
O ×2 at 0.4117 0.9377 0.1836; neighbours 1 P at 1.54 Å, 3 Sr at 2.42–2.58 Å
O ×2 at 0.4113 0.4367 0.6872; neighbours 1 P at 1.54 Å, 3 Sr at 2.40–2.56 Å
O ×2 at 0.8584 0.1156 0.3668; neighbours 1 P at 1.54 Å, 3 Sr at 2.58–2.91 Å
O ×2 at 0.8582 0.6156 0.8648; neighbours 1 P at 1.54 Å, 3 Sr at 2.58–2.88 Å
O ×2 at 0.4810 0.2055 0.4555; neighbours 1 P at 1.54 Å, 3 Sr at 2.58–2.88 Å
O ×2 at 0.4818 0.7046 0.9551; neighbours 1 P at 1.54 Å, 3 Sr at 2.57–2.91 Å
O ×2 at 0.6593 0.3043 0.5549; neighbours 1 P at 1.54 Å, 3 Sr at 2.58–2.90 Å
O ×2 at 0.6614 0.8039 0.0536; neighbours 1 P at 1.54 Å, 3 Sr at 2.58–2.89 Å
Volume 1216.6 Å³ per formula unit, formation energy -6318 kcal/mol

---

### Sr2Rh
Space group Fm-3m (No. 225), 12 atoms in the conventional cell
Cell: a = 7.275 Å
Sr ×8 at 0.2500 0.2500 0.2500; neighbours 4 Rh at 3.15 Å, 6 Sr at 3.64 Å
Rh ×4 at 0.5000 0.0000 0.0000; neighbours 8 Sr at 3.15 Å
Volume 96.2 Å³ per formula unit, formation energy -2 kcal/mol